Relaxed crystal structures (calculated, from a machine-learned potential, ±5 kJ/mol per atom)

Na2IrH6
Space group P1 (No. 1), 9 atoms in the conventional cell
Cell: a = 4.126 Å, b = 5.397 Å, c = 5.414 Å, α = 102.09 °, β = 111.96 °, γ = 112.09 °
Na ×1 at 0.4854 0.3078 0.7463; neighbours 10 H at 2.17–2.98 Å
Na ×1 at 0.4840 0.7440 0.3068; neighbours 9 H at 2.17–2.98 Å
H ×1 at 0.4298 0.0729 0.0734; neighbours 2 Ir at 1.67–2.52 Å, 2 Na at 2.41 Å
H ×1 at 0.9613 0.7710 0.7682; neighbours 1 Ir at 1.60 Å, 4 Na at 2.47–2.98 Å
H ×1 at 0.9706 0.2118 0.8170; neighbours 1 Ir at 1.66 Å, 4 Na at 2.17–2.79 Å
H ×1 at 0.5097 0.7661 0.7634; neighbours 1 Ir at 1.62 Å, 3 Na at 2.41–2.98 Å
H ×1 at 0.2265 0.3090 0.3127; neighbours 1 Ir at 1.66 Å, 2 Na at 2.19 Å
H ×1 at 0.9619 0.8083 0.2031; neighbours 1 Ir at 1.66 Å, 4 Na at 2.17–2.85 Å
Ir ×1 at 0.9707 0.0091 0.0091; neighbours 7 H at 1.60–2.52 Å
Volume 94.6 Å³ per formula unit, formation energy −153 kJ/mol

LiSi3
Space group P6_3/mmc (No. 194), 8 atoms in the conventional cell
Cell: a = 5.405 Å, c = 4.548 Å
Li ×2 at 0.3333 0.6667 0.7500; neighbours 12 Si at 2.70–2.81 Å
Si ×6 at 0.1579 0.3158 0.2500; neighbours 2 Si at 2.56 Å, 4 Li at 2.70–2.81 Å
Volume 57.5 Å³ per formula unit, formation energy 99 kJ/mol

* * *

Relaxed crystal structures (±1.2 kcal/mol per atom)

### Eu2ZnBi2
Space group P3m1 (No. 156), 5 atoms in the conventional cell
Cell: a = 4.750 Å, c = 8.055 Å
Eu ×1; neighbours 6 Bi at 3.37–3.45 Å, 8 Eu at 3.65–4.75 Å
Eu ×1; neighbours 3 Zn at 3.12 Å, 6 Bi at 3.22–3.59 Å, 8 Eu at 3.65–4.75 Å
Zn ×1; neighbours 4 Bi at 2.86–3.18 Å, 3 Eu at 3.12 Å
Bi ×1; neighbours 1 Zn at 3.18 Å, 6 Eu at 3.22–3.37 Å
Bi ×1; neighbours 3 Zn at 2.86 Å, 6 Eu at 3.45–3.59 Å
Volume 157.4 Å³ per formula unit, formation energy -89 kcal/mol

### LiEr4Zr4O14
Space group P1 (No. 1), 23 atoms in the conventional cell
Cell: a = 3.571 Å, b = 7.486 Å, c = 10.561 Å, α = 91.16 °, β = 90.94 °, γ = 90.01 °
Li ×1; neighbours 5 O at 1.80–2.43 Å
Er ×1; neighbours 6 O at 2.19–2.36 Å
Er ×1; neighbours 6 O at 2.16–2.44 Å
Er ×1; neighbours 6 O at 2.20–2.37 Å
Er ×1; neighbours 6 O at 2.14–2.43 Å
Zr ×1; neighbours 8 O at 2.00–2.73 Å
Zr ×1; neighbours 7 O at 2.04–2.25 Å
Zr ×1; neighbours 8 O at 2.08–2.36 Å
Zr ×1; neighbours 8 O at 2.12–2.82 Å
O ×1; neighbours 2 Li at 1.98–2.04 Å, 2 Er at 2.19 Å, 2 Zr at 2.36–2.73 Å
O ×1; neighbours 1 Li at 1.90 Å, 1 Zr at 2.25 Å, 3 Er at 2.34–2.44 Å
O ×1; neighbours 2 Zr at 2.20–2.23 Å, 2 Er at 2.20 Å
O ×1; neighbours 4 Zr at 2.13–2.21 Å
O ×1; neighbours 3 Zr at 2.08–2.28 Å, 1 Er at 2.40 Å
O ×1; neighbours 3 Zr at 2.12–2.44 Å, 1 Er at 2.43 Å
O ×1; neighbours 3 Zr at 2.04–2.28 Å, 1 Er at 2.19 Å
O ×1; neighbours 4 Zr at 2.00–2.82 Å
O ×1; neighbours 2 Er at 2.14–2.16 Å, 2 Zr at 2.17–2.22 Å
O ×1; neighbours 1 Zr at 2.25 Å, 3 Er at 2.26–2.28 Å, 1 Li at 2.43 Å
O ×1; neighbours 1 Zr at 2.16 Å, 3 Er at 2.21–2.37 Å
O ×1; neighbours 1 Li at 1.80 Å, 3 Er at 2.16–2.24 Å
O ×1; neighbours 2 Zr at 2.23 Å, 2 Er at 2.25–2.34 Å
O ×1; neighbours 3 Zr at 2.10–2.29 Å, 1 Er at 2.21 Å
Volume 282.2 Å³ per formula unit, formation energy -1897 kcal/mol

### Mg14YMo
Space group Amm2 (No. 38), 32 atoms in the conventional cell
Cell: a = 10.245 Å, b = 6.187 Å, c = 11.302 Å
Y ×2; neighbours 2 Mo at 3.10 Å, 10 Mg at 3.17–3.24 Å
Mg ×2; neighbours 12 Mg at 3.09–3.27 Å
Mg ×2; neighbours 12 Mg at 3.09–3.25 Å
Mg ×4; neighbours 8 Mg at 3.03–3.26 Å, 2 Mo at 3.07–3.37 Å, 2 Y at 3.20–3.24 Å
Mg ×4; neighbours 12 Mg at 3.05–3.35 Å
Mg ×8; neighbours 10 Mg at 3.00–3.36 Å, 1 Mo at 3.07 Å, 1 Y at 3.17 Å
Mg ×4; neighbours 11 Mg at 3.07–3.26 Å, 1 Y at 3.19 Å
Mg ×4; neighbours 1 Mo at 2.94 Å, 11 Mg at 3.08–3.36 Å
Mo ×2; neighbours 10 Mg at 2.94–3.37 Å, 2 Y at 3.10 Å
Volume 358.2 Å³ per formula unit, formation energy 40 kcal/mol

### RbMg6Bi
Space group Pm (No. 6), 8 atoms in the conventional cell
Cell: a = 6.568 Å, b = 4.858 Å, c = 7.497 Å, β = 99.07 °
Rb ×1; neighbours 2 Bi at 3.69 Å, 14 Mg at 3.69–4.24 Å, 2 Rb at 4.86 Å
Mg ×1; neighbours 2 Bi at 3.03 Å, 6 Mg at 3.04–3.49 Å, 2 Rb at 3.96 Å
Mg ×1; neighbours 6 Mg at 3.00–3.35 Å, 2 Bi at 3.46 Å, 2 Rb at 3.71–3.79 Å
Mg ×1; neighbours 8 Mg at 3.04–3.49 Å, 2 Rb at 3.72–3.85 Å
Mg ×1; neighbours 1 Bi at 3.14 Å, 8 Mg at 3.16–3.50 Å, 2 Rb at 4.16 Å
Mg ×1; neighbours 1 Bi at 2.96 Å, 6 Mg at 3.00–3.16 Å, 2 Rb at 3.69 Å
Mg ×1; neighbours 1 Bi at 3.01 Å, 6 Mg at 3.05–3.50 Å, 4 Rb at 3.93–4.24 Å
Bi ×1; neighbours 7 Mg at 2.96–3.46 Å, 2 Rb at 3.69 Å
Volume 236.2 Å³ per formula unit, formation energy 8 kcal/mol

### MgCu2In
Space group Cm (No. 8), 8 atoms in the conventional cell
Cell: a = 9.804 Å, b = 3.277 Å, c = 4.351 Å, β = 115.95 °
Mg ×2; neighbours 8 Cu at 2.73–3.07 Å, 4 In at 2.93–2.94 Å, 2 Mg at 3.28 Å
In ×2; neighbours 8 Cu at 2.74–3.13 Å, 4 Mg at 2.93–2.94 Å, 2 In at 3.28 Å
Cu ×2; neighbours 4 Cu at 2.53–3.28 Å, 4 Mg at 2.73 Å, 4 In at 2.74–3.13 Å
Cu ×2; neighbours 4 Cu at 2.53–3.28 Å, 4 In at 2.74 Å, 4 Mg at 2.80–3.07 Å
Volume 62.9 Å³ per formula unit, formation energy -7 kcal/mol

### Sr2Cu2LaGaO7
Space group Ima2 (No. 46), 52 atoms in the conventional cell
Cell: a = 22.909 Å, b = 5.565 Å, c = 5.447 Å
Sr ×8; neighbours 9 O at 2.46–3.22 Å
La ×4; neighbours 8 O at 2.48–2.53 Å
Ga ×4; neighbours 4 O at 1.82–1.89 Å
Cu ×8; neighbours 5 O at 1.95–2.28 Å
O ×4; neighbours 2 Ga at 1.88 Å, 2 Sr at 2.46 Å
O ×8; neighbours 2 Cu at 1.95 Å, 2 La at 2.53 Å, 2 Sr at 2.75–2.78 Å
O ×8; neighbours 2 Cu at 1.97 Å, 2 La at 2.48–2.49 Å, 2 Sr at 2.70 Å
O ×8; neighbours 1 Ga at 1.82 Å, 1 Cu at 2.28 Å, 4 Sr at 2.48–3.22 Å
Volume 173.6 Å³ per formula unit, formation energy -726 kcal/mol